Relaxed crystal structures (computed, ±0.03 eV/atom)

### B8O
Space group Pm (No. 6), 27 atoms in the conventional cell
Cell: a = 5.110 Å, b = 5.280 Å, c = 7.319 Å, β = 92.31 °
B ×1 at 0.1229 0.0000 0.8000
B ×1 at 0.6250 0.5000 0.2953
B ×2 at 0.3674 0.2343 0.5594
B ×2 at 0.8529 0.7384 0.0646
B ×1 at 0.8521 0.0000 0.2191
B ×1 at 0.3832 0.5000 0.7014
B ×2 at 0.6491 0.7821 0.4264
B ×2 at 0.1375 0.2634 0.9414
B ×1 at 0.6573 0.0000 0.0032
B ×1 at 0.1727 0.5000 0.4988
B ×2 at 0.8305 0.1668 0.8334
B ×2 at 0.3363 0.6693 0.3308
B ×1 at 0.3284 0.0000 0.0052
B ×1 at 0.8439 0.5000 0.4941
B ×2 at 0.1582 0.8340 0.1743
B ×2 at 0.6771 0.3298 0.6623
O ×1 at 0.2611 0.5000 0.8818
O ×1 at 0.2446 0.0000 0.6211
O ×1 at 0.7347 0.5000 0.1166
Volume 65.8 Å³ per formula unit, formation energy -0.582 eV/atom

---

### Li3Cu5O4
Space group P2_1/c (No. 14), 48 atoms in the conventional cell
Cell: a = 8.019 Å, b = 6.419 Å, c = 12.464 Å, β = 105.51 °
Li ×4 at 0.0272 0.1283 0.5711
Li ×4 at 0.4317 0.3798 0.9304
Li ×4 at 0.2601 0.8043 0.5583
Cu ×4 at 0.0475 0.0746 0.9119
Cu ×4 at 0.0867 0.8262 0.7420
Cu ×4 at 0.3366 0.9736 0.8891
Cu ×4 at 0.4636 0.0914 0.7282
Cu ×4 at 0.6341 0.8586 0.9145
O ×4 at 0.9580 0.3373 0.9100
O ×4 at 0.1427 0.8155 0.8964
O ×4 at 0.5350 0.1276 0.8815
O ×4 at 0.3825 0.0704 0.5738
Volume 154.6 Å³ per formula unit, formation energy -1.099 eV/atom

---

### Hf2N2O
Space group Pm (No. 6), 30 atoms in the conventional cell
Cell: a = 8.094 Å, b = 3.258 Å, c = 13.670 Å, β = 98.99 °
Hf ×1 at 0.8227 0.0000 0.9929
Hf ×1 at 0.4558 0.0000 0.8815
Hf ×1 at 0.8155 0.5000 0.7772
Hf ×1 at 0.1774 0.5000 0.7162
Hf ×1 at 0.5042 0.0000 0.6108
Hf ×1 at 0.8628 0.0000 0.5646
Hf ×1 at 0.1190 0.5000 0.4277
Hf ×1 at 0.4820 0.5000 0.3795
Hf ×1 at 0.8213 0.0000 0.2808
Hf ×1 at 0.1811 0.0000 0.2199
Hf ×1 at 0.5514 0.5000 0.1207
Hf ×1 at 0.1924 0.5000 0.0172
N ×1 at 0.6786 0.0000 0.8175
N ×1 at 0.3451 0.0000 0.7169
N ×1 at 0.9892 0.0000 0.7326
N ×1 at 0.7028 0.5000 0.6253
N ×1 at 0.3001 0.0000 0.3741
N ×1 at 0.9570 0.0000 0.4313
N ×1 at 0.0143 0.5000 0.2708
N ×1 at 0.6544 0.5000 0.2856
N ×1 at 0.3281 0.5000 0.1883
N ×1 at 0.0622 0.0000 0.0703
N ×1 at 0.7256 0.0000 0.1260
N ×1 at 0.3862 0.0000 0.0260
O ×1 at 0.6236 0.5000 0.9660
O ×1 at 0.2827 0.5000 0.8696
O ×1 at 0.9404 0.5000 0.9277
O ×1 at 0.0372 0.5000 0.5761
O ×1 at 0.3699 0.5000 0.5392
O ×1 at 0.6168 0.0000 0.4678
Volume 59.3 Å³ per formula unit, formation energy -2.334 eV/atom